Crystal structures (computed, machine-learned potential, ±0.04 eV/atom)

### Cr2UO6
Space group P-31m (No. 162), 9 atoms in the conventional cell
Cell: a = 4.983 Å, c = 4.603 Å
U ×1 at 0.0000 0.0000 0.0000; neighbours 6 O at 2.09 Å
Cr ×2 at 0.6667 0.3333 0.5000; neighbours 6 O at 1.97 Å
O ×6 at 0.3407 0.3407 0.7347; neighbours 2 Cr at 1.97 Å, 1 U at 2.09 Å
Volume 99.0 Å³ per formula unit, formation energy -2.763 eV/atom
Same arrangement of atoms: Li2ZrF6, HgSb2O6, BaCa2I6, SrCa2I6

---

### Na2In3TaSi2S4O24
Space group P1 (No. 1), 108 atoms in the conventional cell
Cell: a = 8.597 Å, b = 8.637 Å, c = 22.807 Å, α = 89.60 °, β = 89.54 °, γ = 60.22 °
Na: neighbours 5 to 7 O at 2.20–2.96 Å
Ta: neighbours 6 O at 1.83–2.19 Å
In: neighbours 6 to 7 O at 1.96–2.58 Å
Si: neighbours 4 O at 1.57–1.72 Å
S: neighbours 4 O at 1.44–1.52 Å
O: neighbours 0 to 1 S at 1.44–1.52 Å, 0 to 2 In at 1.96–2.58 Å, 0 to 1 Si at 1.57–1.72 Å, 0 to 2 Na at 2.20–2.96 Å, 0 to 1 Ta at 1.83–2.19 Å
Volume 489.9 Å³ per formula unit, formation energy -2.106 eV/atom

---

### Fe5O7F3
Space group P-1 (No. 2), 30 atoms in the conventional cell
Cell: a = 4.563 Å, b = 4.567 Å, c = 14.766 Å, α = 90.07 °, β = 90.40 °, γ = 91.01 °
Fe ×1 at 0.0000 0.0000 0.0000; neighbours 4 O at 1.86–2.00 Å, 2 F at 1.97 Å
Fe ×2 at 0.0145 0.9868 0.8012; neighbours 4 O at 1.87–1.98 Å, 2 F at 2.05 Å
Fe ×2 at 0.9827 0.9599 0.5946; neighbours 4 O at 1.89–1.98 Å, 2 F at 2.03–2.14 Å
Fe ×2 at 0.4740 0.5226 0.9022; neighbours 5 O at 1.84–1.89 Å, 1 F at 2.08 Å
Fe ×1 at 0.5000 0.5000 0.5000; neighbours 4 O at 1.85–1.91 Å, 2 F at 2.07 Å
Fe ×2 at 0.4801 0.5309 0.7078; neighbours 4 O at 1.89–1.97 Å, 2 F at 2.06–2.08 Å
O ×2 at 0.7934 0.2063 0.5018; neighbours 3 Fe at 1.91–1.98 Å
O ×2 at 0.8241 0.1937 0.2998; neighbours 3 Fe at 1.87–1.92 Å
O ×2 at 0.8137 0.1874 0.0953; neighbours 3 Fe at 1.86–1.89 Å
O ×2 at 0.3125 0.3120 0.9999; neighbours 3 Fe at 1.88–2.00 Å
O ×2 at 0.2956 0.3160 0.8089; neighbours 3 Fe at 1.84–1.97 Å
O ×2 at 0.3264 0.3200 0.4006; neighbours 3 Fe at 1.85–1.95 Å
O ×2 at 0.3180 0.2959 0.1901; neighbours 3 Fe at 1.85–1.98 Å
F ×2 at 0.7960 0.2044 0.9008; neighbours 3 Fe at 1.97–2.08 Å
F ×2 at 0.7827 0.1974 0.7024; neighbours 3 Fe at 2.05–2.14 Å
F ×2 at 0.2820 0.2931 0.6051; neighbours 3 Fe at 2.03–2.07 Å
Volume 153.8 Å³ per formula unit, formation energy -1.733 eV/atom